Polymorphs of CdCu2GeSe4 (calculated, machine-learned potential, ±7 meV/atom)

a) I-42m, 181.2 Å³ per formula unit, relative energy 0 meV/atom; a = 5.730 Å, c = 11.034 Å
   Cd (0.000, 0.000, 0.000): 4 Se at 2.63 Å
   Cu (0.000, 0.500, 0.250): 4 Se at 2.41 Å
   Ge (0.000, 0.000, 0.500): 4 Se at 2.37 Å
   Se (0.730, 0.270, 0.133): 1 Ge at 2.37 Å, 2 Cu at 2.41 Å, 1 Cd at 2.63 Å

b) Pc, 182.0 Å³ per formula unit, relative energy 8 meV/atom; a = 6.596 Å, b = 6.945 Å, c = 10.327 Å, β = 129.7 °
   Cd (0.230, 0.328, 0.246): 4 Se at 2.61–2.63 Å
   Cu (0.740, 0.327, 0.754): 4 Se at 2.40–2.42 Å
   Cu (0.478, 0.847, 0.501): 4 Se at 2.41–2.46 Å
   Ge (0.977, 0.170, 0.499): 4 Se at 2.36–2.38 Å
   Se (0.098, 0.315, 0.748): 1 Ge at 2.38 Å, 2 Cu at 2.40–2.45 Å, 1 Cd at 2.63 Å
   Se (0.633, 0.339, 0.252): 1 Ge at 2.38 Å, 2 Cu at 2.42–2.46 Å, 1 Cd at 2.63 Å
   Se (0.352, 0.167, 0.516): 1 Ge at 2.37 Å, 2 Cu at 2.41 Å, 1 Cd at 2.61 Å
   Se (0.828, 0.855, 0.484): 1 Ge at 2.36 Å, 2 Cu at 2.41 Å, 1 Cd at 2.61 Å

Polymorphs of CdH4P2O8 (±2 kcal/mol)

A) R-3, 232.4 Å³ per formula unit, relative energy 242.2 kcal/mol; a = 14.078 Å, c = 24.373 Å
   Cd: 2 H at 1.79–1.88 Å, 2 O at 2.15 Å
   P: 4 to 5 O at 1.47–1.74 Å
   H: 0 to 1 O at 0.98 Å, 0 to 2 Cd at 1.79–1.88 Å
   O: 0 to 2 O at 1.45 Å, 0 to 2 P at 1.47–1.74 Å, 0 to 1 Cd at 2.15 Å, 0 to 1 H at 0.98 Å
B) R-3, 171.4 Å³ per formula unit, relative energy 0.0 kcal/mol; a = 14.920 Å, c = 16.000 Å
   Cd: 6 O at 2.21–2.39 Å
   P: 4 O at 1.48–1.60 Å
   H: 1 O at 0.97 Å
   O: 0 to 2 P at 1.48–1.60 Å, 0 to 1 Cd at 2.21–2.39 Å, 0 to 2 H at 0.97 Å

Polymorphs of CdH2O2 (±3 kJ/mol)

A) Cm, 49.2 Å³ per formula unit, relative energy 39.2 kJ/mol; a = 5.856 Å, b = 11.211 Å, c = 3.199 Å, β = 110.6 °
   Cd (0.935, 0.864, 0.970): 5 O at 2.24–2.29 Å
   H (0.982, 0.684, 0.486): 1 O at 0.97 Å
   H (0.876, 0.500, 0.597): 1 O at 0.97 Å
   H (0.567, 0.000, 0.340): 1 O at 1.03 Å
   O (0.603, 0.753, 0.583): 1 H at 0.97 Å, 3 Cd at 2.25–2.28 Å
   O (0.384, 0.000, 0.301): 2 H at 0.97–1.03 Å
   O (0.345, 0.500, 0.400): 4 Cd at 2.24–2.29 Å
B) Cm, 48.8 Å³ per formula unit, relative energy 0.0 kJ/mol; a = 6.539 Å, b = 10.176 Å, c = 3.395 Å, β = 120.1 °
   Cd (0.491, 0.347, 0.979): 6 O at 2.23–2.42 Å
   H (0.207, 0.500, 0.188): 1 O at 0.96 Å
   H (0.816, 0.500, 0.964): 1 O at 0.97 Å
   H (0.511, 0.141, 0.496): 1 O at 0.98 Å
   O (0.378, 0.500, 0.356): 1 H at 0.96 Å, 4 Cd at 2.36–2.42 Å
   O (0.802, 0.500, 0.234): 1 H at 0.97 Å, 2 Cd at 2.35 Å
   O (0.610, 0.220, 0.596): 1 H at 0.98 Å, 3 Cd at 2.23–2.26 Å
C) P3m1, 51.9 Å³ per formula unit, relative energy 101.9 kJ/mol; a = 3.743 Å, c = 4.277 Å
   Cd (0.000, 0.000, 0.974): 6 O at 2.30–2.38 Å
   H (0.667, 0.333, 0.017): 1 O at 0.97 Å
   H (0.333, 0.667, 0.435): 1 O at 0.96 Å
   O (0.667, 0.333, 0.790): 1 H at 0.97 Å, 3 Cd at 2.30 Å
   O (0.333, 0.667, 0.210): 1 H at 0.96 Å, 3 Cd at 2.38 Å